## Crystal structures (computed, ±0.05 eV per atom)

### K5Li3Ti8As8O40
Space group P1 (No. 1), 64 atoms in the conventional cell
Cell: a = 6.566 Å, b = 10.755 Å, c = 12.983 Å, α = 90.00 °, β = 89.81 °, γ = 89.47 °
K: neighbours 8 to 9 O at 2.59–3.49 Å
Li: neighbours 4 O at 1.91–2.35 Å
Ti: neighbours 6 O at 1.70–2.23 Å
As: neighbours 4 O at 1.66–1.70 Å
O: neighbours 0 to 1 As at 1.66–1.70 Å, 0 to 1 Li at 1.91–2.35 Å, 1 to 2 Ti at 1.70–2.23 Å, 0 to 2 K at 2.59–3.49 Å
Volume 916.8 Å³ per formula unit, formation energy −153.00 eV per formula unit

### KMg2As2O12
Space group P1 (No. 1), 34 atoms in the conventional cell
Cell: a = 5.865 Å, b = 9.695 Å, c = 10.135 Å, α = 112.26 °, β = 98.65 °, γ = 90.18 °
K ×1 at 0.8006 0.0638 0.9846; neighbours 8 O at 2.58–3.38 Å
K ×1 at 0.3468 0.7619 0.9353; neighbours 9 O at 2.60–3.47 Å
Mg ×1 at 0.8706 0.9607 0.5698; neighbours 4 O at 1.94–2.03 Å
Mg ×1 at 0.5545 0.4008 0.4183; neighbours 4 O at 1.95–2.01 Å
Mg ×1 at 0.1394 0.1175 0.4275; neighbours 6 O at 2.06–2.26 Å
Mg ×1 at 0.2886 0.6717 0.5544; neighbours 6 O at 2.06–2.21 Å
As ×1 at 0.5623 0.0380 0.3177; neighbours 4 O at 1.63–1.74 Å
As ×1 at 0.8675 0.6796 0.6683; neighbours 4 O at 1.64–1.74 Å
As ×1 at 0.4147 0.9778 0.6479; neighbours 4 O at 1.66–1.74 Å
As ×1 at 0.0120 0.3581 0.3437; neighbours 4 O at 1.66–1.75 Å
O ×1 at 0.3680 0.8753 0.7421; neighbours 1 As at 1.66 Å, 1 Mg at 2.15 Å, 2 K at 2.60–3.24 Å
O ×1 at 0.0520 0.1797 0.2502; neighbours 1 As at 1.66 Å, 1 Mg at 2.10 Å, 1 K at 2.68 Å
O ×1 at 0.5482 0.0030 0.1457; neighbours 1 As at 1.63 Å, 2 K at 2.58–2.62 Å
O ×1 at 0.8790 0.7884 0.8389; neighbours 1 As at 1.64 Å, 3 K at 2.60–3.44 Å
O ×1 at 0.7792 0.3831 0.9236; neighbours 1 O at 1.21 Å, 1 K at 3.38 Å
O ×1 at 0.8556 0.4057 0.8290; neighbours 1 O at 1.21 Å
O ×1 at 0.3188 0.5442 0.0607; neighbours 1 O at 1.21 Å, 1 K at 2.86 Å
O ×1 at 0.4008 0.5972 0.1874; neighbours 1 O at 1.21 Å, 1 K at 3.47 Å
O ×1 at 0.6690 0.0755 0.7074; neighbours 1 As at 1.66 Å, 1 Mg at 1.98 Å, 1 K at 2.84 Å
O ×1 at 0.7627 0.4150 0.2892; neighbours 1 As at 1.66 Å, 1 Mg at 1.96 Å
O ×1 at 0.3384 0.9306 0.3349; neighbours 1 As at 1.74 Å, 1 Mg at 2.14 Å
O ×1 at 0.0960 0.5641 0.6554; neighbours 1 As at 1.74 Å, 1 Mg at 2.14 Å, 1 K at 2.91 Å
O ×1 at 0.1856 0.0707 0.6137; neighbours 1 As at 1.69 Å, 2 Mg at 2.03–2.08 Å
O ×1 at 0.2442 0.4754 0.3748; neighbours 1 As at 1.68 Å, 2 Mg at 2.01–2.06 Å
O ×1 at 0.8210 0.0096 0.3984; neighbours 1 As at 1.69 Å, 2 Mg at 1.95–2.06 Å
O ×1 at 0.6072 0.5858 0.5923; neighbours 1 As at 1.69 Å, 2 Mg at 1.96–2.09 Å
O ×1 at 0.2102 0.2108 0.9523; neighbours 1 O at 1.20 Å, 1 K at 2.91 Å
O ×1 at 0.3934 0.2427 0.0321; neighbours 1 O at 1.20 Å, 1 K at 2.95 Å
O ×1 at 0.9669 0.7680 0.1259; neighbours 1 O at 1.20 Å, 1 K at 3.15 Å
O ×1 at 0.7841 0.6995 0.1029; neighbours 1 O at 1.20 Å, 1 K at 3.05 Å
O ×1 at 0.9485 0.7626 0.5598; neighbours 1 As at 1.71 Å, 2 Mg at 1.94–2.18 Å
O ×1 at 0.4789 0.2070 0.4222; neighbours 1 As at 1.70 Å, 2 Mg at 1.95–2.19 Å
O ×1 at 0.9849 0.3416 0.5070; neighbours 1 As at 1.75 Å, 1 Mg at 2.26 Å
O ×1 at 0.4502 0.8346 0.4866; neighbours 1 As at 1.74 Å, 1 Mg at 2.21 Å
Volume 263.0 Å³ per formula unit, formation energy −25.14 eV per formula unit

### K2MnAs2
Space group Immm (No. 71), 10 atoms in the conventional cell
Cell: a = 4.158 Å, b = 6.668 Å, c = 10.163 Å
K ×4 at 0.0000 0.0000 0.3131; neighbours 6 As at 3.41–3.48 Å, 7 K at 3.80–4.16 Å, 4 Mn at 3.80–3.84 Å
Mn ×2 at 0.5000 0.0000 0.0000; neighbours 4 As at 2.51 Å, 8 K at 3.80–3.84 Å
As ×4 at 0.5000 0.2895 0.5000; neighbours 2 Mn at 2.51 Å, 1 As at 2.81 Å, 6 K at 3.41–3.48 Å
Volume 140.9 Å³ per formula unit, formation energy −2.16 eV per formula unit